Relaxed crystal structures (calculated, ±0.05 eV/atom)

WC5PBr3O5
Space group P2_1/c (No. 14), 60 atoms in the conventional cell
Cell: a = 6.774 Å, b = 13.337 Å, c = 13.120 Å, β = 92.54 °
P ×4; neighbours 3 Br at 2.20–2.22 Å, 1 W at 2.39 Å
W ×4; neighbours 5 C at 2.03–2.06 Å, 1 P at 2.39 Å
C ×4; neighbours 1 O at 1.15 Å, 1 W at 2.03 Å
C ×4; neighbours 1 O at 1.14 Å, 1 W at 2.05 Å
C ×4; neighbours 1 O at 1.14 Å, 1 W at 2.06 Å
C ×4; neighbours 1 O at 1.14 Å, 1 W at 2.06 Å
C ×4; neighbours 1 O at 1.14 Å, 1 W at 2.05 Å
Br ×4; neighbours 1 P at 2.20 Å
Br ×4; neighbours 1 P at 2.21 Å
Br ×4; neighbours 1 P at 2.22 Å
O ×4; neighbours 1 C at 1.15 Å
O ×4; neighbours 1 C at 1.14 Å
O ×4; neighbours 1 C at 1.14 Å
O ×4; neighbours 1 C at 1.14 Å
O ×4; neighbours 1 C at 1.14 Å
Volume 296.1 Å³ per formula unit, formation energy -0.671 eV/atom

EuCd
Space group Pm-3m (No. 221), 2 atoms in the conventional cell
Cell: a = 3.936 Å
Eu ×1; neighbours 8 Cd at 3.41 Å, 6 Eu at 3.94 Å
Cd ×1; neighbours 8 Eu at 3.41 Å
Volume 61.0 Å³ per formula unit, formation energy -0.343 eV/atom

FeRu2Ge
Space group Fm-3m (No. 225), 16 atoms in the conventional cell
Cell: a = 5.950 Å
Fe ×4; neighbours 8 Ru at 2.58 Å, 6 Ge at 2.98 Å
Ge ×4; neighbours 8 Ru at 2.58 Å, 6 Fe at 2.98 Å
Ru ×8; neighbours 4 Fe at 2.58 Å, 4 Ge at 2.58 Å, 6 Ru at 2.98 Å
Volume 52.7 Å³ per formula unit, formation energy -0.189 eV/atom

Tm4Mo4O11
Space group Pbam (No. 55), 76 atoms in the conventional cell
Cell: a = 10.541 Å, b = 15.637 Å, c = 5.617 Å
Tm ×4; neighbours 7 O at 2.19–2.62 Å
Tm ×4; neighbours 7 O at 2.21–2.54 Å
Tm ×4; neighbours 7 O at 2.22–2.34 Å
Tm ×4; neighbours 7 O at 2.23–2.37 Å
Mo ×4; neighbours 4 O at 2.03–2.13 Å, 7 Mo at 2.60–2.81 Å
Mo ×4; neighbours 4 O at 2.06–2.11 Å, 7 Mo at 2.72–2.87 Å
Mo ×8; neighbours 5 O at 2.05–2.08 Å, 5 Mo at 2.58–2.78 Å
O ×4; neighbours 4 Tm at 2.22–2.27 Å
O ×4; neighbours 3 Mo at 2.05–2.07 Å, 1 Tm at 2.25 Å
O ×4; neighbours 3 Mo at 2.03–2.08 Å, 1 Tm at 2.29 Å
O ×4; neighbours 3 Mo at 2.06 Å, 1 Tm at 2.30 Å
O ×4; neighbours 3 Mo at 2.05 Å, 1 Tm at 2.33 Å
O ×8; neighbours 2 Mo at 2.11–2.13 Å, 3 Tm at 2.37–2.62 Å
O ×8; neighbours 4 Tm at 2.19–2.26 Å
O ×8; neighbours 1 Mo at 2.07 Å, 3 Tm at 2.21–2.34 Å
Volume 231.5 Å³ per formula unit, formation energy -2.958 eV/atom